Crystal structure (computed, ±3 kJ/mol per atom)

### Zn3MnS4
Space group P3m1 (No. 156), 8 atoms in the conventional cell
Cell: a = 3.844 Å, c = 12.662 Å
Mn ×1 at 0.0000 0.0000 0.2484; neighbours 4 S at 2.40–2.43 Å
Zn ×1 at 0.0000 0.0000 0.7496; neighbours 4 S at 2.34 Å
Zn ×1 at 0.3333 0.6667 0.9949; neighbours 4 S at 2.34 Å
Zn ×1 at 0.3333 0.6667 0.5044; neighbours 4 S at 2.34 Å
S ×1 at 0.0000 0.0000 0.0564; neighbours 3 Zn at 2.35 Å, 1 Mn at 2.43 Å
S ×1 at 0.0000 0.0000 0.5646; neighbours 4 Zn at 2.34 Å
S ×1 at 0.3333 0.6667 0.3197; neighbours 1 Zn at 2.34 Å, 3 Mn at 2.40 Å
S ×1 at 0.3333 0.6667 0.8099; neighbours 4 Zn at 2.34 Å
Volume 162.0 Å³ per formula unit, formation energy -816 kJ/mol